# Crystal structures (calculated, ±1.2 kcal/mol per atom)

### Na2Sr6ZnFe6F34
Space group P1 (No. 1), 98 atoms in the conventional cell
Cell: a = 9.680 Å, b = 9.697 Å, c = 14.960 Å, α = 80.94 °, β = 80.73 °, γ = 68.36 °
Na: neighbours 6 to 7 F at 2.19–2.75 Å
Sr: neighbours 8 to 11 F at 2.39–3.27 Å
Zn: neighbours 6 F at 1.94–2.12 Å
Fe: neighbours 6 F at 1.86–2.00 Å
F: neighbours 0 to 2 Fe at 1.86–2.00 Å, 0 to 3 Sr at 2.39–3.27 Å, 0 to 2 Na at 2.19–2.75 Å, 0 to 1 Zn at 1.94–2.12 Å
Volume 640.4 Å³ per formula unit, formation energy -3683 kcal/mol

---

### Sr4Au9In13
Space group P-6m2 (No. 187), 26 atoms in the conventional cell
Cell: a = 12.561 Å, c = 4.393 Å
Sr ×3 at 0.8720 0.1280 0.0000; neighbours 6 Au at 3.42–3.49 Å, 10 In at 3.53–3.89 Å, 4 Sr at 4.39–4.82 Å
Sr ×1 at 0.3333 0.6667 0.5000; neighbours 6 Au at 3.41 Å, 12 In at 3.64–3.86 Å, 2 Sr at 4.39 Å
In ×6 at 0.6183 0.6265 0.5000; neighbours 4 Au at 2.75–2.84 Å, 5 In at 3.07–3.28 Å, 3 Sr at 3.53–3.86 Å
In ×3 at 0.8342 0.4171 0.0000; neighbours 5 Au at 2.82–2.86 Å, 6 In at 3.16–3.28 Å, 2 Sr at 3.89 Å
In ×3 at 0.1997 0.3995 0.0000; neighbours 4 Au at 2.77–2.78 Å, 4 In at 3.18 Å, 4 Sr at 3.64–3.81 Å
In ×1 at 0.0000 0.0000 0.5000; neighbours 3 Au at 2.64 Å, 6 Sr at 3.55 Å
Au ×3 at 0.1211 0.8789 0.5000; neighbours 5 In at 2.64–2.78 Å, 4 Sr at 3.49 Å
Au ×3 at 0.4970 0.2485 0.5000; neighbours 6 In at 2.79–2.86 Å, 2 Au at 3.20 Å, 2 Sr at 3.42 Å
Au ×3 at 0.4530 0.9061 0.0000; neighbours 7 In at 2.77–2.84 Å, 2 Sr at 3.41 Å
Volume 600.3 Å³ per formula unit, formation energy -298 kcal/mol

---

### LiCoP2O7
Space group P2_1/c (No. 14), 44 atoms in the conventional cell
Cell: a = 8.097 Å, b = 4.964 Å, c = 13.254 Å, β = 117.29 °
Li ×4 at 0.4159 0.2346 0.7999; neighbours 5 O at 2.06–2.29 Å
Co ×4 at 0.2646 0.2677 0.5292; neighbours 6 O at 1.82–2.13 Å
P ×4 at 0.2978 0.7715 0.3853; neighbours 4 O at 1.49–1.60 Å
P ×4 at 0.8235 0.2541 0.3525; neighbours 4 O at 1.51–1.60 Å
O ×4 at 0.4744 0.6501 0.3890; neighbours 1 P at 1.53 Å, 1 Co at 1.93 Å, 1 Li at 2.18 Å
O ×4 at 0.1471 0.7924 0.7573; neighbours 2 P at 1.60 Å
O ×4 at 0.2291 0.8738 0.9571; neighbours 1 P at 1.49 Å, 1 Co at 1.98 Å
O ×4 at 0.6822 0.4494 0.8524; neighbours 1 P at 1.53 Å, 1 Co at 2.13 Å, 2 Li at 2.21–2.29 Å
O ×4 at 0.7503 0.9602 0.8404; neighbours 1 P at 1.52 Å, 1 Co at 2.03 Å, 1 Li at 2.06 Å
O ×4 at 0.0150 0.2093 0.4491; neighbours 1 P at 1.51 Å, 1 Co at 1.82 Å
O ×4 at 0.6856 0.9259 0.5951; neighbours 1 P at 1.52 Å, 1 Co at 2.10 Å, 1 Li at 2.14 Å
Volume 118.4 Å³ per formula unit, formation energy -563 kcal/mol

---

### Li2MnF4
Space group P2_1/c (No. 14), 84 atoms in the conventional cell
Cell: a = 8.443 Å, b = 6.922 Å, c = 17.007 Å, β = 117.37 °
Li ×4 at 0.3539 0.6534 0.9099; neighbours 4 F at 1.78–1.90 Å
Li ×4 at 0.3526 0.2098 0.9146; neighbours 4 F at 1.81–1.92 Å
Li ×4 at 0.6743 0.7514 0.2393; neighbours 5 F at 1.84–2.03 Å
Li ×4 at 0.6815 0.1576 0.2445; neighbours 5 F at 1.93–2.07 Å
Li ×4 at 0.9831 0.6945 0.5810; neighbours 4 F at 1.88–2.02 Å
Li ×4 at 0.9728 0.2470 0.5910; neighbours 5 F at 1.83–2.13 Å
Mn ×4 at 0.6834 0.9851 0.4142; neighbours 6 F at 2.03–2.29 Å
Mn ×4 at 0.9815 0.9938 0.7459; neighbours 6 F at 2.03–2.21 Å
Mn ×4 at 0.3076 0.0353 0.0953; neighbours 7 F at 2.04–2.39 Å
F ×4 at 0.5823 0.5713 0.1336; neighbours 3 Li at 1.90–2.03 Å, 1 Mn at 2.09 Å
F ×4 at 0.5699 0.9458 0.1519; neighbours 3 Li at 1.88–2.04 Å, 1 Mn at 2.06 Å
F ×4 at 0.8846 0.7801 0.4628; neighbours 2 Li at 1.83–1.88 Å, 2 Mn at 2.07–2.24 Å
F ×4 at 0.8548 0.9475 0.3090; neighbours 3 Li at 1.98–2.13 Å, 1 Mn at 2.03 Å
F ×4 at 0.7548 0.2461 0.3731; neighbours 2 Li at 2.02–2.07 Å, 2 Mn at 2.12–2.20 Å
F ×4 at 0.1723 0.7543 0.8083; neighbours 2 Li at 1.84–1.93 Å, 2 Mn at 2.16–2.21 Å
F ×4 at 0.4264 0.2447 0.0317; neighbours 2 Li at 1.80 Å, 2 Mn at 2.29 Å
F ×4 at 0.1529 0.4345 0.6825; neighbours 2 Li at 1.94–2.06 Å, 2 Mn at 2.05–2.39 Å
F ×4 at 0.8430 0.4674 0.5347; neighbours 2 Li at 1.87–1.91 Å, 1 Mn at 2.04 Å
F ×4 at 0.2177 0.5778 0.9587; neighbours 2 Li at 1.78–1.85 Å, 1 Mn at 2.03 Å
F ×4 at 0.8889 0.7362 0.6637; neighbours 2 Li at 1.86–1.93 Å, 2 Mn at 2.18–2.20 Å
F ×4 at 0.4440 0.2643 0.1927; neighbours 2 Li at 1.84–1.93 Å, 2 Mn at 2.20–2.24 Å
Volume 73.6 Å³ per formula unit, formation energy -491 kcal/mol

---

### MgMo2W2Te2Se4S2
Space group P1 (No. 1), 13 atoms in the conventional cell
Cell: a = 3.296 Å, b = 3.296 Å, c = 38.668 Å, α = 88.92 °, β = 88.20 °, γ = 60.00 °
Mg ×1 at 0.7663 0.7880 0.8078; neighbours 2 Se at 2.82–2.89 Å
Te ×1 at 0.9368 0.8077 0.3079; neighbours 3 Mo at 2.68 Å, 6 Te at 3.30 Å
Te ×1 at 0.9032 0.8029 0.4055; neighbours 3 Mo at 2.68 Å, 6 Te at 3.30 Å
Mo ×1 at 0.3963 0.4484 0.9238; neighbours 6 Se at 2.52 Å
Mo ×1 at 0.2533 0.1386 0.3566; neighbours 6 Te at 2.68 Å, 6 Mo at 3.30 Å
W ×1 at 0.8581 0.7965 0.5282; neighbours 6 S at 2.44 Å
W ×1 at 0.1355 0.1217 0.6900; neighbours 6 Se at 2.53 Å
Se ×1 at 0.8170 0.7905 0.6469; neighbours 3 W at 2.53 Å
Se ×1 at 0.7150 0.7796 0.9667; neighbours 3 Mo at 2.52 Å
Se ×1 at 0.7444 0.7839 0.8807; neighbours 3 Mo at 2.53 Å, 1 Mg at 2.82 Å
Se ×1 at 0.7874 0.7863 0.7332; neighbours 3 W at 2.53 Å, 1 Mg at 2.89 Å
S ×1 at 0.1779 0.1279 0.5676; neighbours 3 W at 2.44 Å
S ×1 at 0.2050 0.1318 0.4888; neighbours 3 W at 2.44 Å
Volume 363.6 Å³ per formula unit, formation energy -160 kcal/mol

---

### Ba2YbBiO6
Space group P-1 (No. 2), 10 atoms in the conventional cell
Cell: a = 5.988 Å, b = 5.989 Å, c = 5.990 Å, α = 60.23 °, β = 60.19 °, γ = 60.28 °
Ba ×2 at 0.2503 0.2493 0.2497; neighbours 12 O at 2.78–3.24 Å
Yb ×1 at 0.5000 0.5000 0.5000; neighbours 6 O at 2.18 Å
Bi ×1 at 0.0000 0.0000 0.0000; neighbours 6 O at 2.08 Å
O ×2 at 0.7234 0.2387 0.7890; neighbours 1 Bi at 2.08 Å, 1 Yb at 2.18 Å, 4 Ba at 2.80–3.20 Å
O ×2 at 0.2050 0.2824 0.7593; neighbours 1 Bi at 2.08 Å, 1 Yb at 2.19 Å, 4 Ba at 2.78–3.24 Å
O ×2 at 0.7507 0.2087 0.2788; neighbours 1 Bi at 2.08 Å, 1 Yb at 2.18 Å, 4 Ba at 2.79–3.22 Å
Volume 152.7 Å³ per formula unit, formation energy -619 kcal/mol

---

### SrSn7N10
Space group Pc (No. 7), 36 atoms in the conventional cell
Cell: a = 7.736 Å, b = 7.903 Å, c = 11.257 Å, β = 106.04 °
Sr ×2 at 0.9754 0.4780 0.6834; neighbours 5 N at 2.57–3.40 Å
Sn ×2 at 0.5404 0.4697 0.8217; neighbours 4 N at 1.98–2.11 Å
Sn ×2 at 0.3386 0.5243 0.0149; neighbours 4 N at 1.98–2.10 Å
Sn ×2 at 0.1142 0.8935 0.0711; neighbours 4 N at 2.01–2.06 Å
Sn ×2 at 0.6680 0.8509 0.9981; neighbours 4 N at 2.01–2.06 Å
Sn ×2 at 0.8460 0.1191 0.8128; neighbours 4 N at 2.00–2.09 Å
Sn ×2 at 0.3013 0.1227 0.8821; neighbours 4 N at 2.00–2.03 Å
Sn ×2 at 0.4887 0.8638 0.6877; neighbours 4 N at 2.01–2.03 Å
N ×2 at 0.7612 0.3592 0.8044; neighbours 2 Sn at 1.98–2.00 Å, 1 Sr at 2.59 Å
N ×2 at 0.5721 0.6130 0.9803; neighbours 3 Sn at 2.01–2.07 Å, 1 Sr at 3.40 Å
N ×2 at 0.3013 0.3772 0.8547; neighbours 3 Sn at 2.03–2.11 Å, 1 Sr at 2.83 Å
N ×2 at 0.1205 0.6492 0.0235; neighbours 2 Sn at 1.98–2.01 Å, 1 Sr at 2.57 Å
N ×2 at 0.2935 0.0079 0.7225; neighbours 3 Sn at 2.00–2.03 Å
N ×2 at 0.4196 0.6184 0.6724; neighbours 3 Sn at 2.01–2.05 Å
N ×2 at 0.8959 0.8632 0.1402; neighbours 3 Sn at 2.03–2.09 Å, 1 Sr at 2.78 Å
N ×2 at 0.0826 0.0855 0.9456; neighbours 3 Sn at 2.03 Å
N ×2 at 0.7139 0.9005 0.8298; neighbours 3 Sn at 2.03–2.06 Å
N ×2 at 0.5088 0.0434 0.0240; neighbours 3 Sn at 2.03 Å
Volume 330.7 Å³ per formula unit, formation energy 75 kcal/mol

---

### K5AgS6O9
Space group P2_1/c (No. 14), 84 atoms in the conventional cell
Cell: a = 10.599 Å, b = 10.649 Å, c = 13.788 Å, β = 92.52 °
K ×4 at 0.6050 0.0390 0.3301; neighbours 6 O at 2.58–3.45 Å, 3 S at 3.22–3.64 Å
K ×4 at 0.0444 0.9133 0.3376; neighbours 7 O at 2.73–3.24 Å, 1 S at 3.39 Å
K ×4 at 0.1033 0.7474 0.1023; neighbours 7 O at 2.63–3.02 Å, 1 S at 3.16 Å
K ×4 at 0.7527 0.8112 0.7636; neighbours 5 O at 2.70–3.32 Å, 3 S at 3.28–3.42 Å
K ×4 at 0.3641 0.7302 0.9190; neighbours 6 O at 2.66–3.22 Å, 2 S at 3.22 Å
Ag ×4 at 0.6553 0.9058 0.0425; neighbours 4 S at 2.50–2.73 Å
S ×4 at 0.5410 0.9699 0.8797; neighbours 1 S at 2.03 Å, 2 Ag at 2.60–2.73 Å, 3 K at 3.22–3.28 Å
S ×4 at 0.6186 0.6618 0.0440; neighbours 1 S at 2.03 Å, 1 Ag at 2.63 Å, 4 K at 3.22–3.64 Å
S ×4 at 0.8681 0.9260 0.1263; neighbours 1 S at 2.02 Å, 1 Ag at 2.50 Å, 3 K at 3.16–3.42 Å
S ×4 at 0.6191 0.1213 0.8161; neighbours 3 O at 1.46 Å, 1 S at 2.03 Å
S ×4 at 0.7833 0.5901 0.9994; neighbours 3 O at 1.46 Å, 1 S at 2.03 Å
S ×4 at 0.8825 0.1076 0.1668; neighbours 3 O at 1.47 Å, 1 S at 2.02 Å
O ×4 at 0.5251 0.1661 0.7428; neighbours 1 S at 1.47 Å, 4 K at 2.66–3.45 Å
O ×4 at 0.7351 0.0789 0.7716; neighbours 1 S at 1.47 Å, 4 K at 2.84–3.22 Å
O ×4 at 0.6459 0.2167 0.8905; neighbours 1 S at 1.46 Å, 3 K at 2.68–2.76 Å
O ×4 at 0.7710 0.4521 0.9997; neighbours 1 S at 1.48 Å, 4 K at 2.69–2.94 Å
O ×4 at 0.8031 0.6339 0.9004; neighbours 1 S at 1.47 Å, 3 K at 2.71–2.93 Å
O ×4 at 0.8853 0.6290 0.0679; neighbours 1 S at 1.46 Å, 3 K at 2.66–3.16 Å
O ×4 at 0.0013 0.1233 0.2248; neighbours 1 S at 1.47 Å, 4 K at 2.70–3.24 Å
O ×4 at 0.8803 0.1882 0.0806; neighbours 1 S at 1.47 Å, 3 K at 2.63–2.75 Å
O ×4 at 0.7754 0.1392 0.2263; neighbours 1 S at 1.47 Å, 3 K at 2.58–2.88 Å
Volume 388.7 Å³ per formula unit, formation energy -779 kcal/mol